Relaxed crystal structures (computed, ±5 kJ/mol per atom)

Ba2MnTe3
Space group Pnma (No. 62), 24 atoms in the conventional cell
Cell: a = 9.688 Å, b = 4.723 Å, c = 18.858 Å
Ba ×4 at 0.9229 0.2500 0.2870; neighbours 7 Te at 3.49–3.62 Å, 4 Mn at 3.98–4.22 Å, 7 Ba at 4.72–5.09 Å
Ba ×4 at 0.7463 0.7500 0.0408; neighbours 7 Te at 3.42–3.64 Å, 3 Mn at 4.12–4.24 Å, 5 Ba at 4.72–5.09 Å
Mn ×4 at 0.6297 0.7500 0.3651; neighbours 4 Te at 2.72–2.78 Å, 7 Ba at 3.98–4.24 Å
Te ×4 at 0.5050 0.7500 0.5990; neighbours 2 Mn at 2.78 Å, 4 Ba at 3.55–3.64 Å
Te ×4 at 0.1886 0.7500 0.2764; neighbours 1 Mn at 2.73 Å, 5 Ba at 3.49 Å
Te ×4 at 0.6173 0.2500 0.9279; neighbours 1 Mn at 2.72 Å, 5 Ba at 3.42–3.58 Å
Volume 215.7 Å³ per formula unit, formation energy −940 kJ/mol

Ba3Mo3N5
Space group P-1 (No. 2), 22 atoms in the conventional cell
Cell: a = 6.064 Å, b = 7.538 Å, c = 9.248 Å, α = 107.64 °, β = 101.67 °, γ = 95.31 °
Ba ×2 at 0.8217 0.4318 0.6179; neighbours 6 N at 2.71–3.20 Å
Ba ×2 at 0.6524 0.8648 0.8812; neighbours 8 N at 2.80–3.66 Å
Ba ×2 at 0.6489 0.6633 0.2118; neighbours 6 N at 2.68–3.65 Å
Mo ×2 at 0.9108 0.3181 0.9707; neighbours 4 N at 1.97–2.01 Å, 1 Mo at 2.70 Å
Mo ×2 at 0.6986 0.9623 0.5685; neighbours 4 N at 1.97–2.09 Å, 2 Mo at 2.68 Å
Mo ×2 at 0.1074 0.8938 0.6981; neighbours 4 N at 1.95–2.14 Å, 1 Mo at 2.69 Å
N ×2 at 0.9230 0.1178 0.7789; neighbours 3 Mo at 1.97–2.14 Å, 4 Ba at 2.89–3.60 Å
N ×2 at 0.8435 0.7348 0.5178; neighbours 2 Mo at 1.97–2.03 Å, 4 Ba at 2.70–3.66 Å
N ×2 at 0.7722 0.5336 0.9298; neighbours 2 Mo at 2.00–2.01 Å, 4 Ba at 2.68–2.84 Å
N ×2 at 0.3854 0.9390 0.6210; neighbours 3 Mo at 2.00–2.09 Å, 3 Ba at 2.85–2.98 Å
N ×2 at 0.1474 0.7885 0.8682; neighbours 2 Mo at 1.95–1.97 Å, 5 Ba at 2.88–3.65 Å
Volume 194.6 Å³ per formula unit, formation energy −508 kJ/mol

BaMo2N4
Space group Pbca (No. 61), 84 atoms in the conventional cell
Cell: a = 10.371 Å, b = 11.620 Å, c = 10.449 Å
Ba ×4 at 0.5000 0.5000 0.5000; neighbours 12 N at 2.82–3.46 Å
Ba ×8 at 0.1288 0.8911 0.8677; neighbours 10 N at 2.68–3.32 Å
Mo ×8 at 0.4193 0.7156 0.8538; neighbours 5 N at 1.75–2.25 Å, 2 Mo at 2.72–2.87 Å
Mo ×8 at 0.3421 0.3910 0.2179; neighbours 4 N at 1.81–1.92 Å, 1 Mo at 2.87 Å
Mo ×8 at 0.7173 0.3390 0.9326; neighbours 5 N at 1.88–2.35 Å, 1 Mo at 2.72 Å
N ×8 at 0.3650 0.8401 0.7769; neighbours 2 Mo at 1.75–2.35 Å, 3 Ba at 2.69–3.29 Å
N ×8 at 0.2646 0.3710 0.3821; neighbours 3 Mo at 1.91–2.18 Å, 3 Ba at 3.11–3.24 Å
N ×8 at 0.8687 0.2518 0.8712; neighbours 3 Mo at 1.92–2.25 Å, 3 Ba at 2.98–3.46 Å
N ×8 at 0.4374 0.7415 0.0417; neighbours 2 Mo at 1.88–1.99 Å, 2 Ba at 2.69–3.10 Å
N ×8 at 0.5094 0.4299 0.2420; neighbours 2 Mo at 1.81–2.10 Å, 2 Ba at 2.68–2.82 Å
N ×8 at 0.7350 0.5003 0.8923; neighbours 2 Mo at 1.89–1.93 Å, 3 Ba at 2.97–3.32 Å
Volume 104.9 Å³ per formula unit, formation energy −313 kJ/mol